Relaxed crystal structures (calculated, ±1.2 kcal/mol per atom)

Nb3O5F5
Space group C2 (No. 5), 26 atoms in the conventional cell
Cell: a = 23.385 Å, b = 4.032 Å, c = 4.024 Å, β = 99.59 °
Nb ×4 at 0.3370 0.4812 0.4267; neighbours 3 O at 1.74–2.28 Å, 3 F at 1.88–2.04 Å
Nb ×2 at 0.0000 0.0810 0.5000; neighbours 4 O at 1.75–2.28 Å, 2 F at 2.02 Å
O ×4 at 0.4184 0.4958 0.4247; neighbours 2 Nb at 1.91 Å
O ×4 at 0.3384 0.4824 0.8603; neighbours 2 Nb at 1.74–2.28 Å
O ×2 at 0.0000 0.5151 0.5000; neighbours 2 Nb at 1.75–2.28 Å
F ×4 at 0.2570 0.4957 0.2585; neighbours 1 Nb at 1.88 Å
F ×4 at 0.3366 0.9848 0.3662; neighbours 2 Nb at 2.02–2.04 Å
F ×2 at 0.5000 0.5246 0.0000; neighbours 2 Nb at 2.02 Å
Volume 187.0 Å³ per formula unit, formation energy -887 kcal/mol

Rb4MgCo2O6
Space group P1 (No. 1), 13 atoms in the conventional cell
Cell: a = 6.134 Å, b = 7.003 Å, c = 7.115 Å, α = 117.75 °, β = 108.30 °, γ = 90.96 °
Rb ×1 at 0.5114 0.0544 0.8511; neighbours 7 O at 2.65–3.24 Å
Rb ×1 at 0.9616 0.5767 0.2284; neighbours 6 O at 2.74–3.57 Å
Rb ×1 at 0.0901 0.3594 0.7398; neighbours 6 O at 2.72–3.68 Å
Rb ×1 at 0.4920 0.4703 0.4853; neighbours 6 O at 2.75–3.27 Å
Mg ×1 at 0.5692 0.9695 0.3494; neighbours 3 O at 1.88–1.91 Å
Co ×1 at 0.0037 0.0308 0.1884; neighbours 4 O at 1.84–1.93 Å
Co ×1 at 0.9687 0.8452 0.7470; neighbours 4 O at 1.76–1.95 Å
O ×1 at 0.8655 0.7463 0.9262; neighbours 2 Co at 1.91–1.95 Å, 4 Rb at 2.83–3.19 Å
O ×1 at 0.7672 0.1367 0.2955; neighbours 1 Co at 1.85 Å, 1 Mg at 1.91 Å, 4 Rb at 2.78–3.57 Å
O ×1 at 0.2848 0.0474 0.3940; neighbours 1 Co at 1.84 Å, 1 Mg at 1.91 Å, 4 Rb at 2.89–3.30 Å
O ×1 at 0.7194 0.8240 0.5044; neighbours 1 Co at 1.85 Å, 1 Mg at 1.88 Å, 4 Rb at 2.75–3.68 Å
O ×1 at 0.0626 0.1452 0.0049; neighbours 2 Co at 1.93–1.95 Å, 5 Rb at 2.87–3.27 Å
O ×1 at 0.1892 0.7013 0.6782; neighbours 1 Co at 1.76 Å, 4 Rb at 2.65–2.75 Å
Volume 251.9 Å³ per formula unit, formation energy -467 kcal/mol

TiRhSn
Space group F-43m (No. 216), 12 atoms in the conventional cell
Cell: a = 6.110 Å
Ti ×4 at 0.0000 0.0000 0.0000; neighbours 4 Rh at 2.65 Å, 6 Sn at 3.06 Å
Sn ×4 at 0.0000 0.5000 0.0000; neighbours 4 Rh at 2.65 Å, 6 Ti at 3.06 Å
Rh ×4 at 0.7500 0.7500 0.2500; neighbours 4 Ti at 2.65 Å, 4 Sn at 2.65 Å
Volume 57.0 Å³ per formula unit, formation energy -40 kcal/mol
Same arrangement of atoms: BeAlB, MoFeNi, CaBeHf, NbOsPb

IrN3
Space group Im-3 (No. 204), 32 atoms in the conventional cell
Cell: a = 6.798 Å
Ir ×8 at 0.2500 0.2500 0.2500; neighbours 6 N at 2.05 Å
N ×24 at 0.1928 0.4082 0.5000; neighbours 1 N at 1.25 Å, 2 Ir at 2.05 Å
Volume 39.3 Å³ per formula unit, formation energy 47 kcal/mol
Same arrangement of atoms: LuO3

CuS2
Space group R-3m (No. 166), 9 atoms in the conventional cell
Cell: a = 3.648 Å, c = 13.281 Å
Cu ×3 at 0.6667 0.3333 0.8333; neighbours 6 S at 2.42 Å
S ×6 at 0.3333 0.6667 0.7438; neighbours 1 S at 2.05 Å, 3 Cu at 2.42 Å
Volume 51.0 Å³ per formula unit, formation energy -10 kcal/mol

Sc2InGa
Space group Amm2 (No. 38), 8 atoms in the conventional cell
Cell: a = 3.156 Å, b = 7.989 Å, c = 6.428 Å
Sc ×4 at 0.0000 0.7687 0.6271; neighbours 4 Ga at 2.99–3.04 Å, 4 In at 3.02 Å, 5 Sc at 3.16–3.70 Å
In ×2 at 0.5000 0.0000 0.3470; neighbours 1 Ga at 2.88 Å, 8 Sc at 3.02 Å, 2 In at 3.16 Å
Ga ×2 at 0.5000 0.0000 0.8992; neighbours 1 In at 2.88 Å, 8 Sc at 2.99–3.04 Å
Volume 81.0 Å³ per formula unit, formation energy -49 kcal/mol

V2H8PN2O8
Space group P1 (No. 1), 42 atoms in the conventional cell
Cell: a = 5.550 Å, b = 8.611 Å, c = 8.625 Å, α = 90.08 °, β = 90.68 °, γ = 90.32 °
V ×1 at 0.0086 0.9955 0.9914; neighbours 5 O at 1.59–1.98 Å
V ×1 at 0.9955 0.4934 0.5119; neighbours 5 O at 1.59–1.98 Å
V ×1 at 0.0048 0.3723 0.1311; neighbours 4 O at 1.63–1.83 Å
V ×1 at 0.0015 0.8663 0.3735; neighbours 4 O at 1.63–1.83 Å
P ×1 at 0.0044 0.6311 0.8664; neighbours 4 O at 1.50–1.58 Å
P ×1 at 0.0067 0.1308 0.6332; neighbours 4 O at 1.50–1.58 Å
H ×1 at 0.6440 0.2170 0.4270; neighbours 1 N at 1.02 Å
H ×1 at 0.5541 0.7879 0.5789; neighbours 1 N at 1.02 Å
H ×1 at 0.5801 0.5789 0.1976; neighbours 1 N at 1.02 Å
H ×1 at 0.6036 0.4229 0.7773; neighbours 1 N at 1.02 Å
H ×1 at 0.4409 0.2507 0.2850; neighbours 1 N at 1.03 Å
H ×1 at 0.4126 0.7585 0.7472; neighbours 1 N at 1.04 Å
H ×1 at 0.4232 0.7401 0.2272; neighbours 1 N at 1.03 Å
H ×1 at 0.4249 0.2651 0.7459; neighbours 1 N at 1.04 Å
H ×1 at 0.4495 0.0769 0.3752; neighbours 1 N at 1.02 Å
H ×1 at 0.4317 0.9404 0.6681; neighbours 1 N at 1.03 Å
H ×1 at 0.4311 0.6590 0.0468; neighbours 1 N at 1.04 Å
H ×1 at 0.4461 0.3497 0.9237; neighbours 1 N at 1.02 Å
H ×1 at 0.6686 0.1325 0.2542; neighbours 1 N at 1.02 Å
H ×1 at 0.6757 0.8509 0.7444; neighbours 1 N at 1.02 Å
H ×1 at 0.6749 0.7477 0.1274; neighbours 1 N at 1.02 Å
H ×1 at 0.6772 0.2506 0.8491; neighbours 1 N at 1.02 Å
N ×1 at 0.5491 0.1688 0.3362; neighbours 4 H at 1.02 Å
N ×1 at 0.5173 0.8355 0.6840; neighbours 4 H at 1.02–1.04 Å
N ×1 at 0.5260 0.6807 0.1491; neighbours 4 H at 1.02–1.04 Å
N ×1 at 0.5362 0.3233 0.8245; neighbours 4 H at 1.02–1.04 Å
O ×1 at 0.2991 0.3722 0.1356; neighbours 1 V at 1.63 Å
O ×1 at 0.2749 0.6263 0.8702; neighbours 1 P at 1.50 Å
O ×1 at 0.2956 0.8638 0.3758; neighbours 1 V at 1.63 Å
O ×1 at 0.2768 0.1286 0.6285; neighbours 1 P at 1.50 Å
O ×1 at 0.2822 0.4976 0.5108; neighbours 1 V at 1.59 Å
O ×1 at 0.8992 0.5214 0.9956; neighbours 1 P at 1.58 Å, 1 V at 1.83 Å
O ×1 at 0.8979 0.0092 0.5142; neighbours 1 P at 1.58 Å, 1 V at 1.83 Å
O ×1 at 0.8896 0.4176 0.3065; neighbours 2 V at 1.69–1.97 Å
O ×1 at 0.8897 0.5732 0.7149; neighbours 1 P at 1.53 Å, 1 V at 1.98 Å
O ×1 at 0.8839 0.6936 0.4290; neighbours 2 V at 1.69–1.97 Å
O ×1 at 0.8936 0.2855 0.5844; neighbours 1 P at 1.53 Å, 1 V at 1.98 Å
O ×1 at 0.2956 0.9975 0.9983; neighbours 1 V at 1.59 Å
O ×1 at 0.8957 0.1943 0.0763; neighbours 2 V at 1.71–1.97 Å
O ×1 at 0.9050 0.7937 0.9008; neighbours 1 P at 1.54 Å, 1 V at 1.98 Å
O ×1 at 0.8970 0.9121 0.1912; neighbours 2 V at 1.72–1.97 Å
O ×1 at 0.9042 0.0868 0.7915; neighbours 1 P at 1.53 Å, 1 V at 1.98 Å
Volume 206.1 Å³ per formula unit, formation energy -734 kcal/mol

Sr5Ca3Mn5Ti3O20
Space group P1 (No. 1), 144 atoms in the conventional cell
Cell: a = 10.929 Å, b = 11.084 Å, c = 17.433 Å, α = 108.48 °, β = 107.97 °, γ = 90.11 °
Sr: neighbours 9 O at 2.32–3.19 Å
Ca: neighbours 8 to 9 O at 2.19–3.15 Å
Ti: neighbours 6 O at 1.84–2.17 Å
Mn: neighbours 4 to 6 O at 1.82–2.43 Å
O: neighbours 0 to 2 Mn at 1.82–2.43 Å, 0 to 4 Ca at 2.19–3.15 Å, 0 to 4 Sr at 2.32–3.19 Å, 0 to 2 Ti at 1.84–2.17 Å
Volume 473.4 Å³ per formula unit, formation energy -2432 kcal/mol